Polymorphs of NaCrP2S6 (computed, ±7 meV/atom)

A) Fdd2, 224.8 Å³ per formula unit, energy above the lowest 0 meV/atom
   Na: 6 S at 2.84–2.88 Å
   Cr: 6 S at 2.42–2.44 Å
   P: 3 S at 2.02 Å, 1 P at 2.20 Å
   S: 1 P at 2.02 Å, 1 Cr at 2.42–2.44 Å, 1 Na at 2.84–2.88 Å
B) P2_1/c, 216.0 Å³ per formula unit, energy above the lowest 9 meV/atom
   Na: 6 S at 2.85–3.40 Å
   Cr: 6 S at 2.39–2.44 Å
   P: 3 S at 1.96–2.10 Å, 1 P at 2.18 Å
   S: 1 P at 1.96–2.10 Å, 0 to 3 Na at 2.85–3.40 Å, 0 to 2 Cr at 2.39–2.44 Å